# ErAgGe polymorphs (computed, ±1.9 kJ/mol)

a) P-62m, 60.7 Å³ per formula unit, relative energy 77.2 kJ/mol
   Er: 5 Ag at 2.84–3.00 Å, 6 Ge at 3.17–3.20 Å, 6 Er at 3.92–3.94 Å
   Ag: 3 Ge at 2.69 Å, 6 Er at 3.00 Å
   Ag: 6 Ge at 2.80 Å, 3 Er at 2.84 Å
   Ge: 4 Ag at 2.69–2.80 Å, 6 Er at 3.17–3.20 Å

b) P-62m, 59.3 Å³ per formula unit, relative energy 0.0 kJ/mol
   Er: 5 Ge at 2.93–2.96 Å, 6 Ag at 3.13–3.29 Å, 6 Er at 3.66–4.15 Å
   Ag: 4 Ge at 2.68–2.72 Å, 2 Ag at 3.05 Å, 6 Er at 3.13–3.29 Å
   Ge: 6 Ag at 2.72 Å, 3 Er at 2.93 Å
   Ge: 3 Ag at 2.68 Å, 6 Er at 2.96 Å

---

# ErAgPb polymorphs (±0.5 kcal/mol)

a) P-3m1, 74.5 Å³ per formula unit, energy above the lowest 19.5 kcal/mol; a = 4.765 Å, c = 7.582 Å
   Er (0.000, 0.000, 0.787): 6 Pb at 3.14–3.95 Å, 6 Ag at 3.18–3.21 Å, 2 Er at 3.24–4.35 Å
   Ag (0.333, 0.667, 0.996): 3 Ag at 2.75 Å, 1 Pb at 3.11 Å, 6 Er at 3.18–3.21 Å
   Pb (0.667, 0.333, 0.414): 3 Pb at 3.05 Å, 1 Ag at 3.11 Å, 6 Er at 3.14–3.95 Å

b) P-62m, 69.8 Å³ per formula unit, energy above the lowest 0.0 kcal/mol; a = 7.400 Å, c = 4.416 Å
   Er (0.578, 0.000, 0.500): 5 Pb at 3.12 Å, 6 Ag at 3.29–3.50 Å, 6 Er at 3.83–4.42 Å
   Ag (0.752, 0.752, 0.000): 4 Pb at 2.84–2.87 Å, 2 Ag at 3.18 Å, 6 Er at 3.29–3.50 Å
   Pb (0.000, 0.000, 0.500): 6 Ag at 2.87 Å, 3 Er at 3.12 Å
   Pb (0.333, 0.667, 0.000): 3 Ag at 2.84 Å, 6 Er at 3.13 Å

---

# ErAlSi polymorphs (±1.9 kJ/mol)

1) Cmcm, 56.5 Å³ per formula unit, relative energy 0.0 kJ/mol; a = 3.950 Å, b = 10.126 Å, c = 5.646 Å
   Er (0.000, 0.306, 0.750): 5 Si at 2.85–3.00 Å, 6 Al at 3.13–3.40 Å, 6 Er at 3.62–3.95 Å
   Al (0.000, 0.000, 0.500): 4 Si at 2.64 Å, 2 Al at 2.82 Å, 6 Er at 3.13–3.40 Å
   Si (0.500, 0.102, 0.750): 4 Al at 2.64 Å, 5 Er at 2.85–3.00 Å
2) I4_1md, 58.7 Å³ per formula unit, relative energy 14.0 kJ/mol; a = 4.041 Å, c = 14.389 Å
   Er (0.000, 0.500, 0.124): 6 Si at 3.08–3.17 Å, 6 Al at 3.10–3.13 Å, 8 Er at 4.04–4.13 Å
   Al (0.000, 0.000, 0.458): 3 Si at 2.36 Å, 6 Er at 3.10–3.13 Å
   Si (0.500, 0.000, 0.044): 3 Al at 2.36 Å, 6 Er at 3.08–3.17 Å

---

# ErAu polymorphs (±7 meV/atom)

a) Pm-3m, 43.5 Å³ per formula unit, relative energy 18 meV/atom; a = 3.516 Å
   Er (0.500, 0.500, 0.500): 8 Au at 3.05 Å, 6 Er at 3.52 Å
   Au (0.000, 0.000, 0.000): 8 Er at 3.05 Å
b) Cmcm, 45.0 Å³ per formula unit, relative energy 0 meV/atom; a = 3.643 Å, b = 10.811 Å, c = 4.573 Å
   Er (0.500, 0.141, 0.750): 7 Au at 2.96–3.05 Å, 10 Er at 3.64–4.57 Å
   Au (0.500, 0.414, 0.750): 2 Au at 2.95 Å, 7 Er at 2.96–3.05 Å